# Crystal structures (calculated, from a machine-learned potential, ±0.03 eV/atom)

Li5VC4O12
Space group P2_1/c (No. 14), 88 atoms in the conventional cell
Cell: a = 10.728 Å, b = 9.647 Å, c = 8.300 Å, β = 93.99 °
Li ×4 at 0.0319 0.6277 0.0618; neighbours 5 O at 1.98–2.30 Å
Li ×4 at 0.1470 0.1561 0.0410; neighbours 5 O at 1.93–2.14 Å
Li ×4 at 0.2017 0.8929 0.2015; neighbours 6 O at 1.98–2.44 Å
Li ×4 at 0.3114 0.6616 0.0342; neighbours 4 O at 1.89–2.00 Å
Li ×4 at 0.4098 0.0947 0.0852; neighbours 5 O at 1.95–2.41 Å
V ×4 at 0.2866 0.4013 0.2281; neighbours 7 O at 2.04–2.17 Å
C ×4 at 0.0210 0.3734 0.2331; neighbours 3 O at 1.27–1.31 Å
C ×4 at 0.2050 0.6217 0.3452; neighbours 3 O at 1.24–1.30 Å
C ×4 at 0.2888 0.1259 0.3756; neighbours 3 O at 1.26–1.30 Å
C ×4 at 0.4872 0.8456 0.2165; neighbours 3 O at 1.25–1.31 Å
O ×4 at 0.0016 0.8206 0.1317; neighbours 1 C at 1.27 Å, 3 Li at 1.98–2.29 Å
O ×4 at 0.0458 0.9709 0.3293; neighbours 1 C at 1.27 Å, 3 Li at 1.98–2.18 Å
O ×4 at 0.1122 0.3264 0.1505; neighbours 1 C at 1.31 Å, 2 Li at 1.93–2.30 Å, 1 V at 2.07 Å
O ×4 at 0.1938 0.7417 0.3969; neighbours 1 C at 1.24 Å, 2 Li at 1.89–2.19 Å
O ×4 at 0.2203 0.5115 0.4327; neighbours 1 C at 1.29 Å, 2 Li at 2.03–2.44 Å, 1 V at 2.17 Å
O ×4 at 0.2053 0.5941 0.1917; neighbours 1 C at 1.30 Å, 2 Li at 1.91–2.11 Å, 1 V at 2.07 Å
O ×4 at 0.2730 0.0807 0.2330; neighbours 1 C at 1.26 Å, 3 Li at 1.98–2.14 Å
O ×4 at 0.2815 0.2572 0.4073; neighbours 1 C at 1.30 Å, 1 V at 2.04 Å, 2 Li at 2.06–2.41 Å
O ×4 at 0.3134 0.0424 0.4942; neighbours 1 C at 1.29 Å, 1 Li at 2.00 Å, 1 V at 2.06 Å
O ×4 at 0.3802 0.8081 0.1664; neighbours 1 C at 1.25 Å, 2 Li at 1.91–2.12 Å
O ×4 at 0.4603 0.4589 0.3347; neighbours 1 C at 1.31 Å, 2 Li at 1.99–2.24 Å, 1 V at 2.08 Å
O ×4 at 0.4411 0.2773 0.1814; neighbours 1 C at 1.29 Å, 1 Li at 1.95 Å, 1 V at 2.10 Å
Volume 214.2 Å³ per formula unit, formation energy -1.997 eV/atom

Cr8O21
Space group P-1 (No. 2), 29 atoms in the conventional cell
Cell: a = 5.286 Å, b = 6.511 Å, c = 12.528 Å, α = 92.19 °, β = 92.80 °, γ = 102.67 °
Cr ×2 at 0.8301 0.5957 0.4811; neighbours 4 O at 1.56–1.79 Å, 1 Cr at 2.44 Å
Cr ×2 at 0.8880 0.8383 0.0768; neighbours 6 O at 1.94–1.96 Å
Cr ×2 at 0.5321 0.0343 0.7504; neighbours 5 O at 1.63–1.84 Å
Cr ×2 at 0.2985 0.6944 0.9120; neighbours 4 O at 1.65–1.79 Å
O ×2 at 0.9084 0.1355 0.0499; neighbours 3 Cr at 1.79–1.96 Å
O ×2 at 0.5960 0.2391 0.2131; neighbours 2 Cr at 1.73–1.84 Å
O ×2 at 0.4853 0.0847 0.3857; neighbours 1 O at 1.40 Å, 1 Cr at 1.84 Å
O ×2 at 0.8883 0.5464 0.1013; neighbours 2 Cr at 1.66–1.94 Å
O ×2 at 0.9699 0.4196 0.4021; neighbours 2 Cr at 1.78 Å
O ×2 at 0.3048 0.1441 0.7951; neighbours 2 Cr at 1.64–1.96 Å
O ×2 at 0.7928 0.0937 0.8310; neighbours 2 Cr at 1.63–1.95 Å
O ×2 at 0.0973 0.1794 0.5634; neighbours 1 Cr at 1.56 Å
O ×2 at 0.6125 0.1337 0.6245; neighbours 1 O at 1.40 Å, 1 Cr at 1.76 Å
O ×1 at 0.5000 0.5000 0.5000; neighbours 2 Cr at 1.75 Å
O ×2 at 0.4414 0.2556 0.0049; neighbours 2 Cr at 1.65–1.94 Å
Volume 419.7 Å³ per formula unit, formation energy -1.506 eV/atom

Na4Al6ClO12
Space group R3m (No. 160), 69 atoms in the conventional cell
Cell: a = 12.913 Å, c = 7.846 Å
Na ×3 at 0.6667 0.3333 0.9714; neighbours 3 O at 2.26 Å, 1 Cl at 2.76 Å
Na ×9 at 0.2233 0.7767 0.7972; neighbours 3 O at 2.32–2.57 Å, 1 Cl at 2.70 Å
Al ×18 at 0.6544 0.5792 0.8317; neighbours 4 O at 1.71–1.87 Å
Cl ×3 at 0.0000 0.0000 0.9895; neighbours 4 Na at 2.70–2.76 Å
O ×9 at 0.5724 0.4276 0.8679; neighbours 2 Al at 1.72 Å, 1 Na at 2.26 Å
O ×9 at 0.4795 0.5205 0.2215; neighbours 2 Al at 1.87 Å, 1 Na at 2.57 Å
O ×18 at 0.0023 0.7184 0.2872; neighbours 2 Al at 1.71 Å, 1 Na at 2.32 Å
Volume 377.7 Å³ per formula unit, formation energy -2.577 eV/atom

* * *

# Tl2O with oxides of group 6 (±0.12 eV)

element  reaction               energy per formula unit of product (eV)
Cr       CrO3 + Tl2O = Tl2CrO4  -1.97
Mo       MoO3 + Tl2O = Tl2MoO4  -1.27
W        WO3 + Tl2O = Tl2WO4    -0.86

* * *

# SnO2 with oxides of the alkali metals (±0.15 eV)

element  reaction                 reaction energy per formula unit formed (eV)
Na       2 Na2O + SnO2 ⟶ Na4SnO4  -1.68
K        2 K2O + SnO2 ⟶ K4SnO4    -2.58
Rb       2 Rb2O + SnO2 ⟶ Rb4SnO4  -2.74
Cs       2 Cs2O + SnO2 ⟶ Cs4SnO4  -2.54

* * *

# In2O3 with oxides of the lanthanides (±8 kJ/mol)

| element | reaction | reaction energy per formula unit formed (kJ/mol) |
| --- | --- | --- |
| La | La2O3 + In2O3 -> 2 LaInO3 | -23 |
| Pr | Pr2O3 + In2O3 -> 2 PrInO3 | -11 |
| Nd | Nd2O3 + In2O3 -> 2 NdInO3 | -9 |
| Sm | Sm2O3 + In2O3 -> 2 SmInO3 | -2 |
| Eu | Eu2O3 + In2O3 -> 2 EuInO3 | -3 |
| Gd | Gd2O3 + In2O3 -> 2 GdInO3 | -6 |
| Tb | Tb2O3 + In2O3 -> 2 TbInO3 | 5 |
| Dy | Dy2O3 + In2O3 -> 2 DyInO3 | -6 |
| Ho | Ho2O3 + In2O3 -> 2 HoInO3 | -5 |
| Er | Er2O3 + In2O3 -> 2 ErInO3 | -4 |
| Tm | Tm2O3 + In2O3 -> 2 TmInO3 | 16 |

* * *

# NiO with oxides of the alkaline earth metals (±6 kJ/mol)

element: Mg, Sr, Ba
reaction: MgO + NiO → MgNiO2, SrO + NiO → SrNiO2, BaO + NiO → BaNiO2
energy per formula unit of product (kJ/mol): -7, 4, -32

* * *

# Sb2O5 with oxides of the lanthanides (±18 kJ/mol)

| element | reaction | reaction energy per formula unit formed (kJ/mol) |
| --- | --- | --- |
| La | 3 La2O3 + Sb2O5 -> 2 La3SbO7 | -220 |
| Pr | 3 Pr2O3 + Sb2O5 -> 2 Pr3SbO7 | -213 |
| Nd | 3 Nd2O3 + Sb2O5 -> 2 Nd3SbO7 | -212 |
| Sm | 3 Sm2O3 + Sb2O5 -> 2 Sm3SbO7 | -205 |
| Eu | 3 Eu2O3 + Sb2O5 -> 2 Eu3SbO7 | -192 |
| Gd | 3 Gd2O3 + Sb2O5 -> 2 Gd3SbO7 | -195 |
| Tb | 3 Tb2O3 + Sb2O5 -> 2 Tb3SbO7 | -190 |
| Dy | 3 Dy2O3 + Sb2O5 -> 2 Dy3SbO7 | -187 |
| Ho | 3 Ho2O3 + Sb2O5 -> 2 Ho3SbO7 | -181 |
| Er | 3 Er2O3 + Sb2O5 -> 2 Er3SbO7 | -177 |
| Tm | 3 Tm2O3 + Sb2O5 -> 2 Tm3SbO7 | -171 |
| Lu | 3 Lu2O3 + Sb2O5 -> 2 Lu3SbO7 | -146 |

* * *

# Ga2O3 with oxides of the lanthanides (±0.17 eV)

| element | reaction | energy per formula unit of product (eV) |
| --- | --- | --- |
| La | 3 La2O3 + Ga2O3 → 2 La3GaO6 | −0.61 |
| Pr | 3 Pr2O3 + Ga2O3 → 2 Pr3GaO6 | −0.51 |
| Nd | 3 Nd2O3 + Ga2O3 → 2 Nd3GaO6 | −0.50 |
| Sm | 3 Sm2O3 + Ga2O3 → 2 Sm3GaO6 | −0.43 |
| Eu | 3 Eu2O3 + Ga2O3 → 2 Eu3GaO6 | −0.32 |
| Gd | 3 Gd2O3 + Ga2O3 → 2 Gd3GaO6 | −0.39 |
| Tb | 3 Tb2O3 + Ga2O3 → 2 Tb3GaO6 | −0.34 |
| Dy | 3 Dy2O3 + Ga2O3 → 2 Dy3GaO6 | −0.31 |
| Ho | 3 Ho2O3 + Ga2O3 → 2 Ho3GaO6 | −0.30 |
| Er | 3 Er2O3 + Ga2O3 → 2 Er3GaO6 | −0.28 |

* * *

# WO3 with oxides of the alkaline earth metals (±4 kcal/mol)

| element | reaction | reaction energy per formula unit formed (kcal/mol) |
| --- | --- | --- |
| Mg | 3 MgO + WO3 = Mg3WO6 | 1 |
| Ca | 3 CaO + WO3 = Ca3WO6 | −48 |
| Sr | 3 SrO + WO3 = Sr3WO6 | −66 |
| Ba | 3 BaO + WO3 = Ba3WO6 | −74 |

* * *

# Average voltages against Mg, lowest structures at 0 K (±0.13 V)

| composition without Mg | step | Mg per unit of it | voltage against Mg metal (V) |
| --- | --- | --- | --- |
| V2O5 | V2O5 to MgV2O5 | 0 to 1 | 2.57 |
| V3O7 | V3O7 to MgV3O7 | 0 to 1 | 2.49 |
| V3O8 | MgV3O8 to Mg2V3O8 | 1 to 2 | 2.21 |
| V4O9 | V4O9 to MgV4O9 | 0 to 1 | 2.37 |
| ZnNi4O8 | ZnNi4O8 to MgZnNi4O8 | 0 to 1 | 3.31 |
| Zn2Ti3O8 | Zn2Ti3O8 to MgZn2Ti3O8 | 0 to 1 | 1.22 |

* * *

# Average voltages against K, lowest structures at 0 K

composition without K,step,K per unit of it,voltage against K metal (V),± (V)
Ca9MnP7O28,Ca9MnP7O28 to KCa9MnP7O28,0 to 1,3.95,0.3
CeW2O8,CeW2O8 to KCeW2O8,0 to 1,4.09,0.14
CoCPO7,K2CoCPO7 to K3CoCPO7,2 to 3,4.31,0.15
CoFeP2O8,CoFeP2O8 to KCoFeP2O8,0 to 1,4.89,0.15
CoMo4O15,CoMo4O15 to K4CoMo4O15,0 to 4,4.25,0.13
CoO2,KCo2O4 to K4Co7O14,0.5 to 0.57,2.71,0.4
CoO2,K4Co7O14 to KCoO2,0.57 to 1,1.44,0.14
CoO2,KCoO2 to K2CoO2,1 to 2,1.12,0.12
CoO2,K2CoO2 to K3CoO2,2 to 3,0.62,0.13